Relaxed crystal structures (calculated, from a machine-learned potential, ±0.7 kcal/mol per atom)

### TlSnF7
Space group P2_1/c (No. 14), 36 atoms in the conventional cell
Cell: a = 8.637 Å, b = 5.396 Å, c = 11.792 Å, β = 117.25 °
Tl ×4 at 0.6861 0.7600 0.7650
Sn ×4 at 0.7712 0.2394 0.0432
F ×4 at 0.7658 0.9266 0.9565
F ×4 at 0.7932 0.0599 0.4146
F ×4 at 0.9759 0.7091 0.3648
F ×4 at 0.4814 0.7443 0.5502
F ×4 at 0.7619 0.0446 0.1812
F ×4 at 0.2191 0.0304 0.3555
F ×4 at 0.5371 0.1001 0.7303
Volume 122.1 Å³ per formula unit, formation energy −481 kcal/mol

### Tl2SnF6
Space group P-3m1 (No. 164), 9 atoms in the conventional cell
Cell: a = 6.013 Å, c = 4.788 Å
Tl ×2 at 0.6667 0.3333 0.3180
Sn ×1 at 0.0000 0.0000 0.0000
F ×6 at 0.8433 0.1567 0.7725
Volume 149.9 Å³ per formula unit, formation energy −491 kcal/mol

### ZnSn3F6
Space group P1 (No. 1), 10 atoms in the conventional cell
Cell: a = 4.750 Å, b = 6.097 Å, c = 7.536 Å, α = 103.69 °, β = 100.04 °, γ = 94.37 °
Zn ×1 at 0.0414 0.9346 0.8506
Sn ×1 at 0.7890 0.1278 0.4593
Sn ×1 at 0.3406 0.8552 0.1455
Sn ×1 at 0.7225 0.3991 0.9730
F ×1 at 0.0706 0.6131 0.2035
F ×1 at 0.1155 0.2813 0.9153
F ×1 at 0.1354 0.0937 0.3231
F ×1 at 0.9879 0.8812 0.5862
F ×1 at 0.6401 0.0356 0.8494
F ×1 at 0.6569 0.2783 0.1942
Volume 207.2 Å³ per formula unit, formation energy −457 kcal/mol

### SrF2
Space group Pnma (No. 62), 12 atoms in the conventional cell
Cell: a = 6.254 Å, b = 3.762 Å, c = 7.385 Å
Sr ×4 at 0.2518 0.2500 0.3859
F ×4 at 0.1428 0.2500 0.0717
F ×4 at 0.5252 0.2500 0.8323
Volume 43.4 Å³ per formula unit, formation energy −292 kcal/mol

### SrVF5
Space group P2_1/c (No. 14), 56 atoms in the conventional cell
Cell: a = 7.032 Å, b = 7.212 Å, c = 14.620 Å, β = 94.81 °
Sr ×4 at 0.5017 0.1570 0.6374
Sr ×4 at 0.1908 0.6593 0.5850
V ×4 at 0.3101 0.1844 0.8743
V ×4 at 0.0065 0.1190 0.6626
F ×4 at 0.4541 0.3262 0.9650
F ×4 at 0.1524 0.0784 0.9585
F ×4 at 0.0993 0.3657 0.8521
F ×4 at 0.4706 0.3116 0.7936
F ×4 at 0.1971 0.4963 0.0946
F ×4 at 0.8131 0.3047 0.0676
F ×4 at 0.8138 0.3382 0.2432
F ×4 at 0.1940 0.4462 0.2700
F ×4 at 0.1451 0.1625 0.1507
F ×4 at 0.5035 0.5097 0.3927
Volume 92.4 Å³ per formula unit, formation energy −590 kcal/mol

### SrZnF2
Space group Fd-3m (No. 227), 64 atoms in the conventional cell, origin choice 2
Cell: a = 11.042 Å
Sr ×16 at 0.0000 0.7500 0.2500
Zn ×16 at 0.0000 0.2500 0.2500
F ×32 at 0.7828 0.7828 0.2828
Volume 84.1 Å³ per formula unit, formation energy −249 kcal/mol

### Sr5Zr3F22
Space group P2_12_12 (No. 18), 60 atoms in the conventional cell
Cell: a = 7.600 Å, b = 10.276 Å, c = 10.204 Å
Sr ×4 at 0.2637 0.7941 0.7470
Sr ×2 at 0.0000 0.0000 0.0207
Sr ×2 at 0.5000 0.0000 0.0622
Sr ×2 at 0.5000 0.5000 0.5387
Zr ×4 at 0.7536 0.7879 0.7746
Zr ×2 at 0.0000 0.5000 0.5386
F ×4 at 0.7134 0.1072 0.5267
F ×4 at 0.7369 0.3870 0.8864
F ×4 at 0.7119 0.8917 0.3993
F ×4 at 0.9109 0.3900 0.3705
F ×4 at 0.5664 0.3467 0.3653
F ×4 at 0.7404 0.6537 0.9254
F ×4 at 0.9884 0.7987 0.8757
F ×4 at 0.5282 0.8426 0.8758
F ×4 at 0.7839 0.9832 0.8306
F ×4 at 0.5637 0.6586 0.7066
F ×4 at 0.9088 0.6106 0.7070
Volume 398.4 Å³ per formula unit, formation energy −2881 kcal/mol

### TaF5
Space group C2/m (No. 12), 48 atoms in the conventional cell
Cell: a = 9.482 Å, b = 14.296 Å, c = 4.950 Å, β = 97.77 °
Ta ×4 at 0.0000 0.2034 0.0000
Ta ×4 at 0.7598 0.5000 0.7420
F ×8 at 0.1317 0.5967 0.3561
F ×4 at 0.1570 0.5000 0.8938
F ×8 at 0.3783 0.5953 0.1205
F ×4 at 0.6284 0.5000 0.4290
F ×8 at 0.1202 0.7121 0.8734
F ×8 at 0.8893 0.1852 0.6645
Volume 83.1 Å³ per formula unit, formation energy −460 kcal/mol